# Crystal structures of MnH7PO7 (calculated, ±10 kJ/mol)

1) Pbca, 171.9 Å³ per formula unit, relative energy 481.0 kJ/mol
   Mn: 5 O at 1.65–2.06 Å
   P: 4 O at 1.50–1.59 Å
   H: 0 to 1 O at 0.97–1.00 Å
   O: 0 to 1 P at 1.50–1.59 Å, 0 to 1 Mn at 1.65–2.06 Å, 0 to 2 H at 0.97–1.00 Å

2) Pbca, 141.5 Å³ per formula unit, relative energy 0.0 kJ/mol
   Mn: 6 O at 2.09–2.22 Å
   P: 4 O at 1.49–1.59 Å
   H: 1 O at 0.97–1.00 Å
   O: 0 to 1 P at 1.49–1.59 Å, 0 to 1 Mn at 2.09–2.22 Å, 0 to 2 H at 0.97–1.00 Å

* * *

# Relaxed crystal structure (±5 kJ/mol per atom)

### Mn5H4S3O15
Space group P2_1/m (No. 11), 54 atoms in the conventional cell
Cell: a = 7.589 Å, b = 8.112 Å, c = 10.648 Å, β = 101.62 °
Mn ×4 at 0.5564 0.5437 0.8598
Mn ×4 at 0.1880 0.4562 0.6101
Mn ×2 at 0.5565 0.7500 0.6092
H ×4 at 0.5323 0.4262 0.6403
H ×2 at 0.1217 0.2500 0.4180
H ×2 at 0.8254 0.7500 0.8344
S ×2 at 0.2564 0.2500 0.8909
S ×2 at 0.8299 0.2500 0.6230
S ×2 at 0.1723 0.7500 0.8327
O ×2 at 0.2447 0.2500 0.7471
O ×4 at 0.3781 0.4008 0.9375
O ×4 at 0.8971 0.3982 0.5563
O ×2 at 0.6255 0.2500 0.5719
O ×2 at 0.3858 0.7500 0.8411
O ×4 at 0.1110 0.6019 0.7505
O ×4 at 0.4659 0.5196 0.6656
O ×2 at 0.2298 0.2500 0.4845
O ×2 at 0.6958 0.7500 0.8137
O ×4 at 0.7196 0.4121 0.8643
Volume 321.1 Å³ per formula unit, formation energy -3873 kJ/mol

* * *

# Relaxed crystal structures (±0.05 eV/atom)

### MnH2O2
Space group P-3m1 (No. 164), 5 atoms in the conventional cell
Cell: a = 3.314 Å, c = 4.641 Å
Mn ×1 at 0.0000 0.0000 0.0000; neighbours 6 O at 2.19 Å
H ×2 at 0.3333 0.6667 0.5629; neighbours 1 O at 0.96 Å
O ×2 at 0.3333 0.6667 0.7701; neighbours 1 H at 0.96 Å, 3 Mn at 2.19 Å
Volume 44.1 Å³ per formula unit, formation energy -1.521 eV/atom

---

### MnHO2
Space group I4/m (No. 87), 32 atoms in the conventional cell
Cell: a = 10.996 Å, c = 2.874 Å
Mn ×8 at 0.8513 0.6481 0.0000; neighbours 6 O at 1.87–2.38 Å
H ×8 at 0.9285 0.1857 0.0000; neighbours 1 O at 0.96 Å
O ×8 at 0.0419 0.3286 0.5000; neighbours 3 Mn at 1.87–2.10 Å
O ×8 at 0.7251 0.6498 0.5000; neighbours 1 H at 0.96 Å, 3 Mn at 2.00–2.38 Å
Volume 43.4 Å³ per formula unit, formation energy -1.624 eV/atom

---

### Mn2HO4
Space group Pnma (No. 62), 28 atoms in the conventional cell
Cell: a = 5.624 Å, b = 6.181 Å, c = 8.091 Å
Mn ×4 at 0.5000 0.5000 0.0000; neighbours 6 O at 1.93–2.20 Å
Mn ×4 at 0.2122 0.2500 0.2479; neighbours 6 O at 1.88–1.92 Å, 2 Mn at 2.81 Å
H ×4 at 0.9299 0.7500 0.0460; neighbours 1 O at 0.97 Å
O ×4 at 0.2230 0.2500 0.0103; neighbours 1 H at 0.97 Å, 3 Mn at 1.92–2.20 Å
O ×4 at 0.7943 0.7500 0.5192; neighbours 3 Mn at 1.88–1.94 Å
O ×8 at 0.4664 0.4556 0.2352; neighbours 3 Mn at 1.88–1.93 Å
Volume 70.3 Å³ per formula unit, formation energy -1.726 eV/atom

---

### Mn2HO4
Space group P4_2/n (No. 86), 56 atoms in the conventional cell, origin choice 2
Cell: a = 10.085 Å, c = 5.765 Å
Mn ×8 at 0.8984 0.5838 0.1196; neighbours 6 O at 1.81–1.97 Å, 1 Mn at 2.82 Å
Mn ×8 at 0.8972 0.5895 0.6306; neighbours 6 O at 1.85–2.16 Å, 1 Mn at 2.82 Å
H ×8 at 0.8982 0.1831 0.8815; neighbours 1 O at 0.97 Å
O ×8 at 0.5871 0.7989 0.8829; neighbours 3 Mn at 1.81–1.98 Å
O ×8 at 0.5844 0.7914 0.3728; neighbours 3 Mn at 1.91–1.94 Å
O ×8 at 0.4109 0.9558 0.1258; neighbours 3 Mn at 1.92–1.96 Å
O ×8 at 0.3935 0.9558 0.6219; neighbours 1 H at 0.97 Å, 3 Mn at 1.97–2.16 Å
Volume 73.3 Å³ per formula unit, formation energy -1.701 eV/atom

* * *

# Crystal structures of MgMn3HO6 (±1.7 kcal/mol)

a) Cm, 121.6 Å³ per formula unit, relative energy 2.3 kcal/mol
   Mg: 6 O at 2.01–2.10 Å
   Mn: 5 to 6 O at 1.87–2.41 Å, 2 Mn at 2.82 Å
   H: 1 O at 0.97 Å
   O: 2 to 3 Mn at 1.87–2.41 Å, 0 to 2 Mg at 2.01–2.10 Å, 0 to 1 H at 0.97 Å
b) Cm, 106.1 Å³ per formula unit, relative energy 0.0 kcal/mol
   Mg: 6 O at 1.97–2.22 Å
   Mn: 6 O at 1.80–2.60 Å
   H: 1 O at 0.97 Å
   O: 3 Mn at 1.80–2.60 Å, 0 to 2 Mg at 1.97–2.22 Å, 0 to 1 H at 0.97 Å

* * *

# M3MnH5 in I4/mcm (No. 140): M = K, Rb and Cs (±5 kJ/mol per atom)

compound  a (Å)  c (Å)   volume per formula unit (Å³)  M–H distance (Å)  formation energy from the elements (kJ/mol)
K3MnH5    7.442  11.637  161.1                         2.66              -182
Rb3MnH5   7.798  12.023  182.8                         2.84              -182
Cs3MnH5   8.179  12.476  208.7                         3.00              -205

* * *

# Relaxed crystal structures (±0.05 eV per atom)

### LiMn2HP2O9
Space group P2_1/m (No. 11), 30 atoms in the conventional cell
Cell: a = 6.113 Å, b = 6.705 Å, c = 8.761 Å, β = 106.49 °
Li ×2; neighbours 4 O at 2.12–2.26 Å
Mn ×2; neighbours 6 O at 1.87–2.18 Å
Mn ×2; neighbours 6 O at 1.88–2.16 Å
P ×2; neighbours 4 O at 1.50–1.55 Å
P ×2; neighbours 4 O at 1.50–1.60 Å
H ×2; neighbours 1 O at 0.97 Å
O ×4; neighbours 1 P at 1.55 Å, 1 Mn at 1.96 Å, 1 Li at 2.15 Å
O ×2; neighbours 1 H at 0.97 Å, 1 P at 1.60 Å, 1 Li at 2.26 Å
O ×2; neighbours 1 P at 1.54 Å, 1 Mn at 1.90 Å
O ×2; neighbours 1 P at 1.50 Å, 1 Mn at 1.87 Å
O ×2; neighbours 3 Mn at 1.88–2.00 Å, 1 Li at 2.12 Å
O ×4; neighbours 1 P at 1.52 Å, 2 Mn at 2.16–2.18 Å
O ×2; neighbours 1 P at 1.50 Å, 1 Mn at 1.89 Å
Volume 172.2 Å³ per formula unit, formation energy -33.89 eV per formula unit

---

### Tm2Al3Si2
Space group C2/m (No. 12), 14 atoms in the conventional cell
Cell: a = 9.991 Å, b = 3.990 Å, c = 6.501 Å, β = 100.49 °
Tm ×4; neighbours 5 Si at 2.83–2.96 Å, 7 Al at 2.98–3.47 Å, 6 Tm at 3.60–4.43 Å
Al ×4; neighbours 2 Si at 2.57 Å, 3 Al at 2.75–3.01 Å, 5 Tm at 3.12–3.47 Å
Al ×2; neighbours 2 Si at 2.69 Å, 4 Tm at 2.98 Å, 2 Al at 3.01 Å
Si ×4; neighbours 1 Si at 2.36 Å, 3 Al at 2.57–2.69 Å, 5 Tm at 2.83–2.96 Å
Volume 127.4 Å³ per formula unit, formation energy -3.97 eV per formula unit

* * *

# Crystal structures of Li2MnH8S2O12 (±4 kcal/mol)

a) P1, 242.8 Å³ per formula unit, energy above the lowest 0.0 kcal/mol; a = 8.774 Å, b = 11.287 Å, c = 11.793 Å, α = 64.1 °, β = 72.3 °, γ = 70.1 °
   Li: 4 to 5 O at 1.88–2.26 Å
   Mn: 6 O at 2.09–2.37 Å
   H: 1 O at 0.96–0.99 Å
   S: 4 O at 1.46–1.49 Å
   O: 0 to 1 S at 1.46–1.49 Å, 0 to 2 Li at 1.88–2.26 Å, 0 to 2 H at 0.96–0.99 Å, 0 to 1 Mn at 2.09–2.37 Å

b) P-1, 260.3 Å³ per formula unit, energy above the lowest 0.7 kcal/mol; a = 9.153 Å, b = 11.799 Å, c = 12.171 Å, α = 61.1 °, β = 89.2 °, γ = 67.8 °
   Li: 4 O at 1.88–2.29 Å
   Mn: 6 O at 2.12–2.25 Å
   H: 1 O at 0.97 Å
   S: 4 O at 1.45–1.50 Å
   O: 0 to 1 S at 1.45–1.50 Å, 0 to 1 Li at 1.88–2.29 Å, 0 to 2 H at 0.97 Å, 0 to 1 Mn at 2.12–2.25 Å

* * *

# Crystal structures of Mn2HO4 (±7 meV/atom)

1) Pmc2_1, 64.2 Å³ per formula unit, energy above the lowest 0 meV/atom; a = 2.860 Å, b = 4.475 Å, c = 10.028 Å
   Mn: 6 O at 1.86–2.27 Å
   H: 1 O at 0.98 Å
   O: 0 to 1 H at 0.98 Å, 3 Mn at 1.86–2.27 Å

2) P4_2/n, 73.3 Å³ per formula unit, energy above the lowest 49 meV/atom; a = 10.085 Å, c = 5.765 Å
   Mn: 6 O at 1.81–2.16 Å, 1 Mn at 2.82 Å
   H: 1 O at 0.97 Å
   O: 3 Mn at 1.81–2.16 Å, 0 to 1 H at 0.97 Å

3) P2/c, 68.9 Å³ per formula unit, energy above the lowest 32 meV/atom; a = 8.857 Å, b = 5.753 Å, c = 13.489 Å, β = 126.7 °
   Mn: 6 O at 1.81–2.20 Å, 0 to 1 Mn at 2.82 Å
   H: 1 O at 0.98 Å
   O: 3 Mn at 1.81–2.20 Å, 0 to 1 H at 0.98 Å

4) Pnma, 70.3 Å³ per formula unit, energy above the lowest 24 meV/atom; a = 5.624 Å, b = 6.181 Å, c = 8.091 Å
   Mn: 6 O at 1.88–2.20 Å, 0 to 2 Mn at 2.81 Å
   H: 1 O at 0.97 Å
   O: 0 to 1 H at 0.97 Å, 3 Mn at 1.88–2.20 Å

* * *

# Crystal structures of LiMnH4S2O10 (±3 kcal/mol)

1) P2_1, 177.0 Å³ per formula unit, energy above the lowest 5.3 kcal/mol; a = 5.160 Å, b = 12.780 Å, c = 5.436 Å, β = 99.0 °
   Li: 4 O at 1.95–2.13 Å
   Mn: 6 O at 1.88–2.16 Å
   H: 1 O at 0.98 Å
   S: 4 O at 1.44–1.53 Å
   O: 0 to 1 S at 1.44–1.53 Å, 0 to 1 Li at 1.95–2.13 Å, 0 to 1 Mn at 1.88–2.16 Å, 0 to 2 H at 0.98 Å

2) P1, 177.6 Å³ per formula unit, energy above the lowest 0.0 kcal/mol; a = 5.512 Å, b = 7.539 Å, c = 9.774 Å, α = 106.9 °, β = 94.9 °, γ = 110.7 °
   Li: 4 to 5 O at 1.90–2.10 Å
   Mn: 6 O at 1.88–2.29 Å
   H: 1 O at 0.97 Å
   S: 4 O at 1.43–1.53 Å
   O: 0 to 1 S at 1.43–1.53 Å, 0 to 1 Mn at 1.88–2.29 Å, 0 to 2 H at 0.97 Å, 0 to 1 Li at 1.90–2.10 Å

* * *

# Crystal structures of Li2Mn2H3P4O16 (±4 kcal/mol)

A) P1, 267.8 Å³ per formula unit, energy above the lowest 0.0 kcal/mol; a = 4.818 Å, b = 7.329 Å, c = 7.830 Å, α = 88.5 °, β = 88.1 °, γ = 75.8 °
   Li: 5 O at 1.85–2.27 Å
   Mn: 6 O at 1.85–2.20 Å
   P: 4 O at 1.50–1.59 Å
   H: 1 O at 0.98–1.00 Å
   O: 1 P at 1.50–1.59 Å, 0 to 1 Mn at 1.85–2.20 Å, 0 to 2 Li at 1.85–2.27 Å, 0 to 1 H at 0.98–1.00 Å

B) P1, 267.2 Å³ per formula unit, energy above the lowest 3.5 kcal/mol; a = 4.780 Å, b = 7.216 Å, c = 7.998 Å, α = 87.6 °, β = 89.8 °, γ = 75.8 °
   Li: 5 O at 1.92–2.16 Å
   Mn: 6 O at 1.85–2.20 Å
   P: 4 O at 1.49–1.58 Å
   H: 1 O at 0.98–1.02 Å
   O: 1 P at 1.49–1.58 Å, 0 to 1 Mn at 1.85–2.20 Å, 0 to 2 Li at 1.92–2.16 Å, 0 to 1 H at 0.98–1.02 Å